## Mixtures of solids and their lowest-energy products at 0 K (calculated)

Bi2Se3 + 3 Mn = 2 Bi + 3 MnSe   -97 ± 7 kcal/mol
TmBr3 + Ir: no products of lower energy found

* * *

BaF2 + Ni: no products of lower energy found

MoCl6 + 2 La ⟶ Mo + 2 LaCl3
Formation energies (kcal/mol): MoCl6 -125; La 0; Mo 0; LaCl3 -257.
ΔE = 1×(0) + 2×(-257) − 1×(-125) − 2×(0) = -389 ± 4 kcal/mol

2 ScF3 + 3 Mg ⟶ 2 Sc + 3 MgF2
Formation energies (kcal/mol): ScF3 -395.0; Mg 0.0; Sc 0.0; MgF2 -269.4.
ΔE = 2×(0.0) + 3×(-269.4) − 2×(-395.0) − 3×(0.0) ≈ -18 ± 5 kcal/mol

CeCl3 + Dy: no products of lower energy found

* * *

3 AsCl3 + 5 Tc -> Tc2As3 + 3 TcCl3
Formation energies (kJ/mol): AsCl3 −326; Tc 0; Tc2As3 −175; TcCl3 −311.
ΔE = 1×(−175) + 3×(−311) − 3×(−326) − 5×(0) = −130 ± 30 kJ/mol

5 WO2 + 8 Rb -> 3 W + 2 Rb4WO5
Formation energies (kJ/mol): WO2 −593.28; Rb 0.00; W 0.00; Rb4WO5 −2004.96.
ΔE = 3×(0.00) + 2×(−2004.96) − 5×(−593.28) − 8×(0.00) ≈ −1044 ± 40 kJ/mol

NiBr2 + WBr6: no products of lower energy found

8 PdS2 + 7 Ru -> 2 Pd4S + 7 RuS2
Formation energies (kJ/mol): PdS2 −94.3; Ru 0.0; Pd4S −103.4; RuS2 −202.6.
ΔE = 2×(−103.4) + 7×(−202.6) − 8×(−94.3) − 7×(0.0) ≈ −871 ± 100 kJ/mol

ZrS2 + Gd2S3 -> Gd2ZrS5
Formation energies (kJ/mol): ZrS2 −504; Gd2S3 −1155; Gd2ZrS5 −1694.
ΔE = 1×(−1694) − 1×(−504) − 1×(−1155) = −35 ± 18 kJ/mol

3 TaBr5 + 5 Pm -> 3 Ta + 5 PmBr3
Formation energies (kJ/mol): TaBr5 −580.02; Pm 0.00; Ta 0.00; PmBr3 −796.32.
ΔE = 3×(0.00) + 5×(−796.32) − 3×(−580.02) − 5×(0.00) ≈ −2242 ± 40 kJ/mol

MoCl6 + 2 Tl -> Tl2MoCl6
Formation energies (kJ/mol): MoCl6 −522; Tl 0; Tl2MoCl6 −950.
ΔE = 1×(−950) − 1×(−522) − 2×(0) = −428 ± 17 kJ/mol

TmN + AcN: no products of lower energy found

* * *

ZnS + Ag2S: no products of lower energy found

PbI2 + SnI4: no products of lower energy found

NaF + In: no products of lower energy found

InI3 + ScI3: no products of lower energy found

SrF2 + Tl: no products of lower energy found

2 SnSe2 + W ⟶ 2 SnSe + WSe2
Formation energies (eV): SnSe2 -1.30; W 0.00; SnSe -0.99; WSe2 -1.91.
ΔE = 2×(-0.99) + 1×(-1.91) − 2×(-1.30) − 1×(0.00) = -1.29 ± 0.3 eV

MnF2 + CeF4: no products of lower energy found

PbS + H2S: no products of lower energy found